## Crystal structures (computed, machine-learned potential, ±0.05 eV per atom)

Ag3Sn
Space group Pmmn (No. 59), 8 atoms in the conventional cell, origin choice 2
Cell: a = 4.754 Å, b = 5.945 Å, c = 5.133 Å
Ag ×2 at 0.7500 0.2500 0.1717; neighbours 8 Ag at 2.93–3.00 Å, 4 Sn at 2.95–2.97 Å
Ag ×4 at 0.2500 0.5006 0.3366; neighbours 8 Ag at 2.91–3.00 Å, 4 Sn at 2.93–2.99 Å
Sn ×2 at 0.2500 0.2500 0.8308; neighbours 12 Ag at 2.93–2.99 Å
Volume 72.5 Å³ per formula unit, formation energy -0.16 eV per formula unit

SrAg2Sn2
Space group I4/mmm (No. 139), 10 atoms in the conventional cell
Cell: a = 4.634 Å, c = 11.513 Å
Sr ×2 at 0.0000 0.0000 0.0000; neighbours 8 Sn at 3.56 Å, 8 Ag at 3.70 Å, 4 Sr at 4.63 Å
Ag ×4 at 0.0000 0.5000 0.7500; neighbours 4 Sn at 2.75 Å, 4 Ag at 3.28 Å, 4 Sr at 3.70 Å
Sn ×4 at 0.5000 0.5000 0.8793; neighbours 4 Ag at 2.75 Å, 1 Sn at 2.78 Å, 4 Sr at 3.56 Å
Volume 123.6 Å³ per formula unit, formation energy -1.92 eV per formula unit

TbAgSn2
Space group P4/mmm (No. 123), 4 atoms in the conventional cell
Cell: a = 4.572 Å, c = 4.343 Å
Tb ×1 at 0.0000 0.0000 0.0000; neighbours 8 Sn at 3.15 Å, 4 Ag at 3.23 Å, 6 Tb at 4.34–4.57 Å
Ag ×1 at 0.5000 0.5000 0.0000; neighbours 8 Sn at 3.15 Å, 4 Tb at 3.23 Å
Sn ×2 at 0.0000 0.5000 0.5000; neighbours 4 Ag at 3.15 Å, 4 Tb at 3.15 Å, 4 Sn at 3.23 Å
Volume 90.8 Å³ per formula unit, formation energy -2.12 eV per formula unit

TbAgSn
Space group C2/m (No. 12), 12 atoms in the conventional cell
Cell: a = 9.570 Å, b = 3.977 Å, c = 7.626 Å, β = 90.43 °
Tb ×4 at 0.0594 0.0000 0.7308; neighbours 5 Ag at 3.09 Å, 5 Sn at 3.23–3.28 Å, 4 Tb at 3.69–4.27 Å
Ag ×4 at 0.3512 0.0000 0.5588; neighbours 3 Ag at 2.91–2.99 Å, 1 Sn at 2.95 Å, 5 Tb at 3.09 Å
Sn ×4 at 0.1482 0.5000 0.0546; neighbours 3 Sn at 2.91–2.95 Å, 1 Ag at 2.95 Å, 5 Tb at 3.23–3.28 Å
Volume 72.6 Å³ per formula unit, formation energy -1.13 eV per formula unit

TbAgSn
Space group P6_3mc (No. 186), 6 atoms in the conventional cell
Cell: a = 4.670 Å, c = 7.339 Å
Tb ×2 at 0.0000 0.0000 0.7289; neighbours 6 Ag at 3.05–3.51 Å, 6 Sn at 3.14–3.39 Å, 8 Tb at 3.67–4.67 Å
Ag ×2 at 0.6667 0.3333 0.5350; neighbours 4 Sn at 2.77–3.03 Å, 6 Tb at 3.05–3.51 Å
Sn ×2 at 0.3333 0.6667 0.4481; neighbours 4 Ag at 2.77–3.03 Å, 6 Tb at 3.14–3.39 Å
Volume 69.3 Å³ per formula unit, formation energy -2.09 eV per formula unit

TmAgSn
Space group P6_3mc (No. 186), 6 atoms in the conventional cell
Cell: a = 4.628 Å, c = 7.260 Å
Tm ×2 at 0.0000 0.0000 0.4957; neighbours 6 Ag at 3.00–3.50 Å, 6 Sn at 3.11–3.36 Å, 8 Tm at 3.63–4.63 Å
Ag ×2 at 0.3333 0.6667 0.8068; neighbours 4 Sn at 2.76–2.96 Å, 6 Tm at 3.00–3.50 Å
Sn ×2 at 0.6667 0.3333 0.7141; neighbours 4 Ag at 2.76–2.96 Å, 6 Tm at 3.11–3.36 Å
Volume 67.3 Å³ per formula unit, formation energy -1.98 eV per formula unit

TmAgSn
Space group P-62m (No. 189), 9 atoms in the conventional cell
Cell: a = 7.266 Å, c = 4.396 Å
Tm ×3 at 0.0000 0.4273 0.5000; neighbours 5 Sn at 3.08–3.11 Å, 6 Ag at 3.23–3.48 Å, 6 Tm at 3.75–4.40 Å
Ag ×3 at 0.2462 0.2462 0.0000; neighbours 4 Sn at 2.79–2.83 Å, 2 Ag at 3.10 Å, 6 Tm at 3.23–3.48 Å
Sn ×2 at 0.3333 0.6667 0.0000; neighbours 3 Ag at 2.79 Å, 6 Tm at 3.08 Å
Sn ×1 at 0.0000 0.0000 0.5000; neighbours 6 Ag at 2.83 Å, 3 Tm at 3.11 Å
Volume 67.0 Å³ per formula unit, formation energy -1.93 eV per formula unit

YAgSn2
Space group P4/mmm (No. 123), 4 atoms in the conventional cell
Cell: a = 4.570 Å, c = 4.343 Å
Y ×1 at 0.0000 0.0000 0.0000; neighbours 8 Sn at 3.15 Å, 4 Ag at 3.23 Å, 6 Y at 4.34–4.57 Å
Ag ×1 at 0.5000 0.5000 0.0000; neighbours 8 Sn at 3.15 Å, 4 Y at 3.23 Å
Sn ×2 at 0.0000 0.5000 0.5000; neighbours 4 Ag at 3.15 Å, 4 Y at 3.15 Å, 4 Sn at 3.23 Å
Volume 90.7 Å³ per formula unit, formation energy -2.04 eV per formula unit

YAgSn
Space group P6_3mc (No. 186), 6 atoms in the conventional cell
Cell: a = 4.657 Å, c = 7.335 Å
Y ×2 at 0.0000 0.0000 0.0006; neighbours 6 Ag at 3.03–3.52 Å, 6 Sn at 3.13–3.39 Å, 8 Y at 3.67–4.66 Å
Ag ×2 at 0.6667 0.3333 0.3095; neighbours 4 Sn at 2.77–3.00 Å, 6 Y at 3.03–3.52 Å
Sn ×2 at 0.6667 0.3333 0.7190; neighbours 4 Ag at 2.77–3.00 Å, 6 Y at 3.13–3.39 Å
Volume 68.9 Å³ per formula unit, formation energy −2.11 eV per formula unit

Y3Ag4Sn4
Space group Immm (No. 71), 22 atoms in the conventional cell
Cell: a = 4.517 Å, b = 7.258 Å, c = 15.049 Å
Y ×4 at 0.0000 0.0000 0.3720; neighbours 6 Ag at 3.22–3.34 Å, 8 Sn at 3.27–3.86 Å, 5 Y at 3.85–4.52 Å
Y ×2 at 0.5000 0.0000 0.0000; neighbours 6 Sn at 3.16–3.23 Å, 8 Ag at 3.72 Å, 6 Y at 4.11–4.52 Å
Ag ×8 at 0.5000 0.3024 0.3281; neighbours 4 Sn at 2.70–2.78 Å, 3 Ag at 2.87–3.35 Å, 5 Y at 3.22–3.72 Å
Sn ×4 at 0.5000 0.0000 0.2147; neighbours 6 Ag at 2.75–2.78 Å, 5 Y at 3.23–3.86 Å
Sn ×4 at 0.0000 0.6956 0.0000; neighbours 2 Ag at 2.70 Å, 1 Sn at 2.84 Å, 6 Y at 3.16–3.29 Å
Volume 246.7 Å³ per formula unit, formation energy −6.50 eV per formula unit